# Relaxed crystal structures (computed, ±3 kJ/mol per atom)

Rb2CdI2Br2
Space group Ama2 (No. 40), 28 atoms in the conventional cell
Cell: a = 11.501 Å, b = 11.459 Å, c = 8.394 Å
Rb ×4; neighbours 4 Br at 3.37–3.52 Å, 4 I at 3.67–3.84 Å
Rb ×4; neighbours 3 Br at 3.31–3.64 Å, 4 I at 3.70–3.82 Å
Cd ×4; neighbours 2 Br at 2.60 Å, 2 I at 2.77 Å
I ×8; neighbours 1 Cd at 2.77 Å, 4 Rb at 3.67–3.84 Å
Br ×4; neighbours 1 Cd at 2.61 Å, 3 Rb at 3.31–3.37 Å
Br ×4; neighbours 1 Cd at 2.60 Å, 4 Rb at 3.46–3.64 Å
Volume 276.5 Å³ per formula unit, formation energy -993 kJ/mol

---

Li2Mn3F8
Space group P6_3mc (No. 186), 26 atoms in the conventional cell
Cell: a = 6.338 Å, c = 8.918 Å
Li ×2; neighbours 6 F at 1.96–2.24 Å
Li ×2; neighbours 4 F at 1.92–2.00 Å
Mn ×6; neighbours 6 F at 2.08–2.15 Å
F ×6; neighbours 1 Li at 1.96 Å, 2 Mn at 2.08 Å
F ×6; neighbours 2 Li at 2.00–2.24 Å, 2 Mn at 2.12 Å
F ×2; neighbours 1 Li at 1.92 Å, 3 Mn at 2.15 Å
F ×2; neighbours 3 Mn at 2.09 Å
Volume 155.1 Å³ per formula unit, formation energy -3744 kJ/mol
Same arrangement of atoms: Mg2Sn3O8, Zn2Sn3O8

---

Cs2Co2Pr10I17
Space group C2/m (No. 12), 62 atoms in the conventional cell
Cell: a = 13.539 Å, b = 18.665 Å, c = 9.558 Å, β = 95.17 °
Cs ×4; neighbours 12 I at 4.04–4.39 Å
Pr ×8; neighbours 5 I at 3.11–3.32 Å
Pr ×4; neighbours 5 I at 3.13–3.33 Å
Pr ×4; neighbours 4 I at 3.30–3.39 Å
Pr ×4; neighbours 5 I at 3.16–3.35 Å
Co ×4
I ×8; neighbours 2 Pr at 3.11–3.20 Å, 2 Cs at 4.08–4.39 Å
I ×8; neighbours 3 Pr at 3.19–3.32 Å, 1 Cs at 4.23 Å
I ×4; neighbours 3 Pr at 3.20–3.33 Å, 2 Cs at 4.25 Å
I ×8; neighbours 3 Pr at 3.18–3.30 Å, 1 Cs at 4.04 Å
I ×4; neighbours 3 Pr at 3.13–3.39 Å, 2 Cs at 4.38 Å
I ×2; neighbours 4 Pr at 3.16–3.36 Å
Volume 1202.8 Å³ per formula unit, formation energy -4195 kJ/mol

---

CoMnFeP3O12
Space group Pm (No. 6), 72 atoms in the conventional cell
Cell: a = 9.633 Å, b = 5.795 Å, c = 14.273 Å, β = 90.31 °
Mn ×1; neighbours 6 O at 1.85–2.24 Å
Mn ×1; neighbours 6 O at 1.85–2.21 Å
Mn ×1; neighbours 6 O at 1.86–2.22 Å
Mn ×1; neighbours 6 O at 1.86–2.18 Å
Fe ×1; neighbours 6 O at 1.89–2.17 Å
Fe ×1; neighbours 6 O at 1.90–2.16 Å
Fe ×1; neighbours 6 O at 1.89–2.14 Å
Fe ×1; neighbours 6 O at 1.90–2.12 Å
Co ×1; neighbours 6 O at 1.84–2.08 Å
Co ×1; neighbours 6 O at 1.84–2.13 Å
Co ×1; neighbours 6 O at 1.87–2.08 Å
Co ×1; neighbours 6 O at 1.84–2.09 Å
P ×1; neighbours 4 O at 1.51–1.55 Å
P ×1; neighbours 4 O at 1.51–1.55 Å
P ×1; neighbours 4 O at 1.51–1.56 Å
P ×1; neighbours 4 O at 1.51–1.55 Å
P ×1; neighbours 4 O at 1.51–1.55 Å
P ×1; neighbours 4 O at 1.51–1.55 Å
P ×1; neighbours 4 O at 1.51–1.56 Å
P ×1; neighbours 4 O at 1.52–1.55 Å
P ×1; neighbours 4 O at 1.51–1.55 Å
P ×1; neighbours 4 O at 1.52–1.55 Å
P ×1; neighbours 4 O at 1.51–1.55 Å
P ×1; neighbours 4 O at 1.52–1.55 Å
O ×1; neighbours 1 P at 1.52 Å, 1 Mn at 1.86 Å
O ×1; neighbours 1 P at 1.53 Å, 1 Mn at 1.86 Å
O ×1; neighbours 1 P at 1.52 Å, 1 Fe at 1.90 Å
O ×1; neighbours 1 P at 1.51 Å, 1 Mn at 1.86 Å
O ×1; neighbours 1 P at 1.51 Å, 1 Fe at 1.90 Å
O ×1; neighbours 1 P at 1.51 Å, 1 Fe at 1.89 Å
O ×2; neighbours 1 P at 1.55 Å, 2 Mn at 2.00–2.22 Å
O ×2; neighbours 1 P at 1.55 Å, 1 Mn at 2.00 Å, 1 Fe at 2.14 Å
O ×2; neighbours 1 P at 1.56 Å, 2 Fe at 2.03–2.16 Å
O ×2; neighbours 1 P at 1.55 Å, 2 Fe at 2.02–2.17 Å
O ×2; neighbours 1 P at 1.55 Å, 1 Fe at 2.02 Å, 1 Mn at 2.24 Å
O ×2; neighbours 1 P at 1.55 Å, 2 Mn at 1.98–2.21 Å
O ×1; neighbours 1 P at 1.52 Å, 1 Mn at 1.85 Å
O ×1; neighbours 1 P at 1.51 Å, 1 Fe at 1.89 Å
O ×1; neighbours 1 P at 1.52 Å, 1 Mn at 1.85 Å
O ×1; neighbours 1 P at 1.51 Å, 1 Fe at 1.92 Å
O ×1; neighbours 1 P at 1.52 Å, 1 Mn at 1.87 Å
O ×1; neighbours 1 P at 1.51 Å, 1 Fe at 1.91 Å
O ×1; neighbours 1 P at 1.51 Å, 1 Mn at 1.88 Å
O ×1; neighbours 1 P at 1.53 Å, 1 Co at 1.88 Å
O ×1; neighbours 1 P at 1.51 Å, 1 Fe at 1.93 Å
O ×1; neighbours 1 P at 1.52 Å, 1 Co at 1.84 Å
O ×1; neighbours 1 P at 1.51 Å, 1 Co at 1.87 Å
O ×1; neighbours 1 P at 1.53 Å, 1 Co at 1.84 Å
O ×2; neighbours 1 P at 1.56 Å, 1 Mn at 2.01 Å, 1 Co at 2.09 Å
O ×2; neighbours 1 P at 1.55 Å, 1 Fe at 2.03 Å, 1 Co at 2.13 Å
O ×2; neighbours 1 P at 1.55 Å, 2 Co at 2.08 Å
O ×2; neighbours 1 P at 1.55 Å, 1 Co at 2.08 Å, 1 Fe at 2.12 Å
O ×2; neighbours 1 P at 1.55 Å, 2 Co at 2.07 Å
O ×2; neighbours 1 P at 1.55 Å, 1 Co at 2.07 Å, 1 Mn at 2.18 Å
O ×1; neighbours 1 P at 1.51 Å, 1 Fe at 1.90 Å
O ×1; neighbours 1 P at 1.53 Å, 1 Co at 1.84 Å
O ×1; neighbours 1 P at 1.52 Å, 1 Mn at 1.86 Å
O ×1; neighbours 1 P at 1.53 Å, 1 Co at 1.86 Å
O ×1; neighbours 1 P at 1.51 Å, 1 Co at 1.87 Å
O ×1; neighbours 1 P at 1.52 Å, 1 Co at 1.87 Å
Volume 199.2 Å³ per formula unit, formation energy -3736 kJ/mol

# Relaxed crystal structures (±5 kJ/mol per atom)

### MgCu3N3
Space group Pm-3m (No. 221), 7 atoms in the conventional cell
Cell: a = 4.105 Å
Mg ×1 at 0.5000 0.5000 0.5000; neighbours 6 N at 2.05 Å
Cu ×3 at 0.0000 0.5000 0.0000; neighbours 4 N at 2.05 Å
N ×3 at 0.5000 0.0000 0.5000; neighbours 2 Mg at 2.05 Å, 4 Cu at 2.05 Å
Volume 69.2 Å³ per formula unit, formation energy 299 kJ/mol

### BaCaLaBiO6
Space group F-43m (No. 216), 40 atoms in the conventional cell
Cell: a = 8.721 Å
Ba ×4 at 0.7500 0.7500 0.7500; neighbours 12 O at 3.09 Å
Ca ×4 at 0.7500 0.7500 0.2500; neighbours 12 O at 3.09 Å
La ×4 at 0.5000 0.5000 0.5000; neighbours 6 O at 2.30 Å
Bi ×4 at 0.5000 0.5000 0.0000; neighbours 6 O at 2.06 Å
O ×24 at 0.7361 0.0000 0.5000; neighbours 1 Bi at 2.06 Å, 1 La at 2.30 Å, 2 Ca at 3.09 Å, 2 Ba at 3.09 Å
Volume 165.8 Å³ per formula unit, formation energy -2357 kJ/mol